Relaxed crystal structure (calculated, from a machine-learned potential, ±0.03 eV per atom)

NaYF4
Space group P3 (No. 143), 18 atoms in the conventional cell
Cell: a = 5.930 Å, c = 7.026 Å
Na ×1 at 0.0000 0.0000 0.2321
Na ×1 at 0.0000 0.0000 0.7335
Na ×1 at 0.6667 0.3333 0.6284
Y ×1 at 0.3333 0.6667 0.3920
Y ×1 at 0.3333 0.6667 0.8808
Y ×1 at 0.6667 0.3333 0.1305
F ×3 at 0.0874 0.6860 0.1346
F ×3 at 0.0980 0.6981 0.6354
F ×3 at 0.3833 0.0742 0.3639
F ×3 at 0.3791 0.0729 0.9017
Volume 71.3 Å³ per formula unit, formation energy -24.14 eV per formula unit